Crystal structures (calculated, from a machine-learned potential, ±0.05 eV/atom)

MgMo2HO6
Space group P1 (No. 1), 10 atoms in the conventional cell
Cell: a = 3.829 Å, b = 4.033 Å, c = 7.127 Å, α = 87.78 °, β = 75.06 °, γ = 89.62 °
Mg ×1 at 0.7477 0.2939 0.4651; neighbours 6 O at 2.01–2.55 Å
Mo ×1 at 0.9889 0.8064 0.1354; neighbours 6 O at 1.75–2.08 Å, 1 Mo at 2.55 Å
Mo ×1 at 0.0680 0.2257 0.8507; neighbours 6 O at 1.91–2.11 Å, 1 Mo at 2.55 Å
H ×1 at 0.2272 0.9752 0.5147; neighbours 1 O at 0.97 Å
O ×1 at 0.0688 0.7328 0.8477; neighbours 3 Mo at 1.99–2.04 Å
O ×1 at 0.9391 0.3028 0.1478; neighbours 3 Mo at 2.01–2.08 Å, 1 Mg at 2.19 Å
O ×1 at 0.4492 0.7958 0.1292; neighbours 2 Mo at 1.75–2.08 Å
O ×1 at 0.5729 0.2405 0.8353; neighbours 2 Mo at 1.91–1.93 Å, 1 Mg at 2.55 Å
O ×1 at 0.7858 0.7862 0.4100; neighbours 1 Mo at 1.91 Å, 2 Mg at 2.01–2.10 Å
O ×1 at 0.2116 0.2093 0.5452; neighbours 1 H at 0.97 Å, 2 Mg at 2.01 Å, 1 Mo at 2.11 Å
Volume 106.2 Å³ per formula unit, formation energy -2.021 eV/atom

BaSmFeSnO6
Space group F-43m (No. 216), 40 atoms in the conventional cell
Cell: a = 7.981 Å
Ba ×4 at 0.7500 0.2500 0.2500; neighbours 12 O at 2.82 Å
Sm ×4 at 0.7500 0.2500 0.7500; neighbours 12 O at 2.82 Å
Fe ×4 at 0.5000 0.5000 0.0000; neighbours 6 O at 1.97 Å
Sn ×4 at 0.0000 0.0000 0.5000; neighbours 6 O at 2.02 Å
O ×24 at 0.7474 0.0000 0.5000; neighbours 1 Fe at 1.97 Å, 1 Sn at 2.02 Å, 2 Sm at 2.82 Å, 2 Ba at 2.82 Å
Volume 127.1 Å³ per formula unit, formation energy -2.539 eV/atom
Same arrangement of atoms: NaCaCeBiO6, PrEuCrZrO6, SrEuCrBiO6, CaEuMnWO6

Ag3SI
Space group P1 (No. 1), 10 atoms in the conventional cell
Cell: a = 6.753 Å, b = 6.790 Å, c = 6.844 Å, α = 118.41 °, β = 119.32 °, γ = 91.31 °
Ag ×1 at 0.5142 0.0828 0.5937; neighbours 2 S at 2.53 Å, 3 I at 3.03–3.67 Å
Ag ×1 at 0.0958 0.0678 0.6472; neighbours 2 S at 2.55–2.61 Å, 2 I at 2.94–3.01 Å
Ag ×1 at 0.9113 0.5493 0.9378; neighbours 2 S at 2.54–2.60 Å, 2 I at 2.99–3.09 Å
Ag ×1 at 0.9594 0.5827 0.5402; neighbours 2 S at 2.53 Å, 2 I at 3.03–3.23 Å
Ag ×1 at 0.4656 0.4409 0.4346; neighbours 2 S at 2.48–2.50 Å, 3 I at 3.10–3.61 Å
Ag ×1 at 0.4927 0.9254 0.9399; neighbours 2 S at 2.51–2.54 Å, 3 I at 3.03–3.67 Å
S ×1 at 0.7452 0.2047 0.4457; neighbours 6 Ag at 2.50–2.60 Å
S ×1 at 0.2249 0.7102 0.4300; neighbours 6 Ag at 2.48–2.61 Å
I ×1 at 0.9858 0.0163 0.9999; neighbours 8 Ag at 2.99–3.67 Å
I ×1 at 0.4963 0.5171 0.0098; neighbours 7 Ag at 2.94–3.61 Å
Volume 113.4 Å³ per formula unit, formation energy -0.168 eV/atom

Li3TaN2
Space group P-1 (No. 2), 48 atoms in the conventional cell
Cell: a = 8.260 Å, b = 8.297 Å, c = 8.961 Å, α = 109.45 °, β = 107.82 °, γ = 107.23 °
Li ×2 at 0.9830 0.2550 0.0507; neighbours 3 N at 1.93–2.10 Å
Li ×2 at 0.4917 0.5333 0.2667; neighbours 4 N at 2.11–2.44 Å
Li ×2 at 0.7359 0.2238 0.2082; neighbours 4 N at 2.09–2.53 Å
Li ×2 at 0.7207 0.9345 0.4558; neighbours 3 N at 1.94–2.16 Å
Li ×2 at 0.3340 0.0141 0.0843; neighbours 2 N at 2.13–2.29 Å
Li ×2 at 0.0299 0.4911 0.7846; neighbours 4 N at 1.90–2.51 Å
Li ×2 at 0.4097 0.2023 0.4233; neighbours 3 N at 1.97–2.25 Å
Li ×2 at 0.2299 0.3055 0.7296; neighbours 4 N at 1.99–2.50 Å
Li ×2 at 0.7368 0.7526 0.8246; neighbours 3 N at 2.11–2.16 Å
Li ×2 at 0.3951 0.9004 0.6445; neighbours 3 N at 1.99–2.07 Å
Li ×2 at 0.7654 0.5511 0.9948; neighbours 4 N at 2.08–2.22 Å
Li ×2 at 0.0401 0.7710 0.5007; neighbours 4 N at 1.92–2.26 Å
Ta ×2 at 0.7055 0.2144 0.7433; neighbours 4 N at 2.04–2.28 Å, 1 Ta at 2.88 Å
Ta ×2 at 0.7715 0.5113 0.5252; neighbours 4 N at 1.92–2.01 Å
Ta ×2 at 0.4709 0.2253 0.9241; neighbours 3 N at 2.05 Å, 1 Ta at 2.88 Å
Ta ×2 at 0.0092 0.0239 0.7831; neighbours 4 N at 1.94–2.27 Å
N ×1 at 0.5000 0.0000 0.5000; neighbours 6 Li at 2.02–2.25 Å, 2 Ta at 2.04 Å
N ×1 at 0.0000 0.5000 0.5000; neighbours 2 Ta at 1.99 Å, 6 Li at 2.17–2.53 Å
N ×1 at 0.5000 0.5000 0.0000; neighbours 2 Ta at 2.06 Å, 6 Li at 2.12–2.34 Å
N ×1 at 0.0000 0.0000 0.0000; neighbours 2 Ta at 2.04 Å, 4 Li at 2.07–2.13 Å
N ×2 at 0.7749 0.4963 0.7457; neighbours 2 Ta at 2.01–2.23 Å, 5 Li at 2.04–2.16 Å
N ×2 at 0.2250 0.9980 0.7175; neighbours 5 Li at 1.92–2.50 Å, 2 Ta at 2.05–2.09 Å
N ×2 at 0.7518 0.2825 0.0022; neighbours 5 Li at 1.93–2.22 Å, 2 Ta at 2.06–2.08 Å
N ×2 at 0.7971 0.7530 0.5261; neighbours 2 Ta at 1.95–2.27 Å, 5 Li at 2.00–2.44 Å
N ×2 at 0.5503 0.3121 0.3116; neighbours 1 Ta at 1.92 Å, 6 Li at 1.97–2.29 Å
N ×2 at 0.9973 0.2479 0.7660; neighbours 4 Li at 1.90–2.26 Å, 2 Ta at 1.94–2.28 Å
Volume 61.8 Å³ per formula unit, formation energy -0.612 eV/atom

Dy2Ni2Sn
Space group P4/mbm (No. 127), 10 atoms in the conventional cell
Cell: a = 7.286 Å, c = 3.643 Å
Dy ×4 at 0.1749 0.6749 0.5000; neighbours 6 Ni at 2.78–2.85 Å, 4 Sn at 3.25 Å, 7 Dy at 3.60–3.80 Å
Ni ×4 at 0.3788 0.8788 0.0000; neighbours 1 Ni at 2.50 Å, 6 Dy at 2.78–2.85 Å, 2 Sn at 2.90 Å
Sn ×2 at 0.0000 0.0000 0.0000; neighbours 4 Ni at 2.90 Å, 8 Dy at 3.25 Å
Volume 96.7 Å³ per formula unit, formation energy -0.652 eV/atom
Same arrangement of atoms: Y2Au2Sn, Tm2Pd2In, Pr2Ni2Cd, Pu2Ni2In

Ca2CdHg
Space group P4/mmm (No. 123), 4 atoms in the conventional cell
Cell: a = 5.325 Å, c = 3.771 Å
Ca ×2 at 0.5000 0.0000 0.0000; neighbours 4 Cd at 3.26 Å, 4 Hg at 3.26 Å, 6 Ca at 3.77 Å
Cd ×1 at 0.5000 0.5000 0.5000; neighbours 8 Ca at 3.26 Å
Hg ×1 at 0.0000 0.0000 0.5000; neighbours 8 Ca at 3.26 Å
Volume 106.9 Å³ per formula unit, formation energy -0.442 eV/atom
Same arrangement of atoms: Ca2HgGe, NaBa2Tl, Ba2PdCu, Ba2AuHg

Na2Sb4O7
Space group C2/c (No. 15), 52 atoms in the conventional cell
Cell: a = 10.984 Å, b = 16.646 Å, c = 5.654 Å, β = 117.73 °
Na ×8 at 0.0834 0.5912 0.5766; neighbours 5 O at 2.27–2.46 Å
Sb ×8 at 0.3585 0.7559 0.8206; neighbours 4 O at 1.98–2.16 Å
Sb ×8 at 0.2963 0.5692 0.2348; neighbours 4 O at 1.95–2.32 Å
O ×8 at 0.3605 0.8656 0.0039; neighbours 2 Sb at 1.95–2.09 Å, 2 Na at 2.27–2.40 Å
O ×8 at 0.8007 0.8141 0.9616; neighbours 3 Sb at 1.99–2.32 Å
O ×4 at 0.0000 0.6918 0.2500; neighbours 2 Sb at 1.98 Å, 2 Na at 2.34 Å
O ×8 at 0.7960 0.5135 0.0883; neighbours 2 Sb at 1.96–2.13 Å, 2 Na at 2.33–2.46 Å
Volume 228.8 Å³ per formula unit, formation energy -1.630 eV/atom

Na6ZnH4S4O18
Space group P-1 (No. 2), 33 atoms in the conventional cell
Cell: a = 6.008 Å, b = 6.743 Å, c = 10.037 Å, α = 109.38 °, β = 92.87 °, γ = 105.01 °
Na ×2 at 0.4401 0.8133 0.1057; neighbours 8 O at 2.36–2.85 Å
Na ×2 at 0.9564 0.5460 0.3322; neighbours 7 O at 2.33–2.95 Å
Na ×2 at 0.3895 0.2003 0.4622; neighbours 6 O at 2.34–2.58 Å
Zn ×1 at 0.0000 0.0000 0.0000; neighbours 6 O at 2.02–2.12 Å
H ×2 at 0.9847 0.7486 0.1320; neighbours 1 O at 0.98 Å
H ×2 at 0.9193 0.6088 0.9658; neighbours 1 O at 0.98 Å
S ×2 at 0.8762 0.0581 0.3254; neighbours 4 O at 1.47–1.49 Å
S ×2 at 0.4454 0.4051 0.2001; neighbours 4 O at 1.47–1.49 Å
O ×2 at 0.8237 0.0652 0.1804; neighbours 1 S at 1.49 Å, 1 Zn at 2.12 Å, 2 Na at 2.39–2.95 Å
O ×2 at 0.0148 0.2775 0.4218; neighbours 1 S at 1.47 Å, 3 Na at 2.33–2.48 Å
O ×2 at 0.0127 0.9021 0.3173; neighbours 1 S at 1.48 Å, 2 Na at 2.39–2.58 Å
O ×2 at 0.6516 0.9866 0.3731; neighbours 1 S at 1.47 Å, 3 Na at 2.38–2.64 Å
O ×2 at 0.6353 0.4789 0.1256; neighbours 1 S at 1.47 Å, 3 Na at 2.42–2.85 Å
O ×2 at 0.5388 0.4469 0.3480; neighbours 1 S at 1.47 Å, 3 Na at 2.34–2.45 Å
O ×2 at 0.3329 0.1641 0.1249; neighbours 1 S at 1.49 Å, 1 Zn at 2.12 Å, 2 Na at 2.56–2.77 Å
O ×2 at 0.2685 0.5219 0.1978; neighbours 1 S at 1.48 Å, 2 Na at 2.37–2.46 Å
O ×2 at 0.0347 0.7326 0.0387; neighbours 2 H at 0.98 Å, 1 Zn at 2.02 Å, 1 Na at 2.36 Å
Volume 366.3 Å³ per formula unit, formation energy -1.853 eV/atom

Polymorphs of MoH8N2O5F2 (±7 meV/atom)

A) P-1, 159.8 Å³ per formula unit, relative energy 0 meV/atom
   Mo: 5 O at 1.69–1.96 Å, 2 F at 1.97–2.19 Å
   H: 1 N at 1.02 Å
   N: 4 H at 1.02 Å
   O: 1 Mo at 1.69–1.96 Å, 0 to 1 O at 1.47 Å
   F: 1 Mo at 1.97–2.19 Å

B) P-1, 171.5 Å³ per formula unit, relative energy 0 meV/atom
   Mo: 4 O at 1.70–2.03 Å, 2 F at 1.95–2.21 Å
   H: 0 to 1 N at 1.02–1.04 Å, 0 to 1 O at 0.98 Å
   N: 3 to 4 H at 1.02–1.04 Å, 0 to 1 O at 1.41 Å
   O: 0 to 1 O at 1.49 Å, 0 to 1 Mo at 1.70–2.03 Å, 0 to 1 H at 0.98 Å, 0 to 1 N at 1.41 Å
   F: 1 Mo at 1.95–2.21 Å

C) P-1, 179.6 Å³ per formula unit, relative energy 308 meV/atom
   Mo: 5 O at 1.68–2.40 Å, 2 F at 1.98–2.04 Å
   H: 0 to 1 N at 1.03 Å, 0 to 1 O at 0.98–1.01 Å
   N: 1 to 3 H at 1.03 Å, 0 to 1 O at 1.40 Å
   O: 0 to 1 O at 1.46 Å, 1 Mo at 1.68–2.40 Å, 0 to 1 H at 0.98–1.01 Å, 0 to 1 N at 1.40 Å
   F: 1 Mo at 1.98–2.04 Å